Crystal structures of K2Li2CoO4 (computed, from a machine-learned potential, ±6 kJ/mol)

a) P1, 122.8 Å³ per formula unit, relative energy 0.0 kJ/mol; a = 5.475 Å, b = 8.870 Å, c = 10.242 Å, α = 87.0 °, β = 81.3 °, γ = 89.9 °
   K: 7 to 9 O at 2.53–3.54 Å
   Li: 4 O at 1.86–2.22 Å
   Co: 4 O at 1.73–1.85 Å
   O: 1 Co at 1.73–1.85 Å, 0 to 4 Li at 1.86–2.22 Å, 2 to 6 K at 2.53–3.54 Å
b) P2_1/c, 124.0 Å³ per formula unit, relative energy 5.0 kJ/mol; a = 5.417 Å, b = 9.011 Å, c = 10.972 Å, β = 112.2 °
   K: 8 O at 2.66–3.51 Å
   Li: 4 O at 1.91–2.08 Å
   Co: 4 O at 1.78–1.81 Å
   O: 1 Co at 1.78–1.81 Å, 1 to 3 Li at 1.91–2.08 Å, 3 to 5 K at 2.66–3.51 Å